# Relaxed crystal structure (computed, ±0.7 kcal/mol per atom)

BaCaPrBiO6
Space group P-1 (No. 2), 20 atoms in the conventional cell
Cell: a = 5.970 Å, b = 6.035 Å, c = 8.576 Å, α = 90.10 °, β = 90.32 °, γ = 90.05 °
Ba ×2 at 0.9926 0.9669 0.7499; neighbours 10 O at 2.63–3.37 Å
Ca ×2 at 0.5008 0.4665 0.7473; neighbours 8 O at 2.37–3.14 Å
Pr ×1 at 0.5000 0.0000 0.0000; neighbours 6 O at 2.29–2.37 Å
Pr ×1 at 0.0000 0.5000 0.5000; neighbours 6 O at 2.28–2.37 Å
Bi ×1 at 0.0000 0.5000 0.0000; neighbours 6 O at 2.07–2.12 Å
Bi ×1 at 0.5000 0.0000 0.5000; neighbours 6 O at 2.07–2.12 Å
O ×2 at 0.1849 0.7873 0.0294; neighbours 1 Bi at 2.07 Å, 1 Pr at 2.29 Å, 2 Ba at 2.63–2.87 Å, 1 Ca at 3.08 Å
O ×2 at 0.3253 0.2933 0.4395; neighbours 1 Bi at 2.12 Å, 1 Pr at 2.37 Å, 2 Ca at 2.40–3.02 Å, 1 Ba at 2.94 Å
O ×2 at 0.2887 0.3194 0.0648; neighbours 1 Bi at 2.11 Å, 1 Pr at 2.37 Å, 2 Ca at 2.41–3.14 Å, 1 Ba at 2.89 Å
O ×2 at 0.2103 0.8138 0.4783; neighbours 1 Bi at 2.07 Å, 1 Pr at 2.28 Å, 2 Ba at 2.65–2.83 Å, 1 Ca at 3.10 Å
O ×2 at 0.4390 0.0714 0.7358; neighbours 1 Bi at 2.10 Å, 1 Pr at 2.33 Å, 1 Ca at 2.41 Å, 2 Ba at 2.74–3.37 Å
O ×2 at 0.1061 0.4961 0.7649; neighbours 1 Bi at 2.12 Å, 1 Pr at 2.36 Å, 1 Ca at 2.37 Å, 2 Ba at 2.92–3.27 Å
Volume 154.5 Å³ per formula unit, formation energy -602 kcal/mol